## Crystal structures (calculated, machine-learned potential, ±0.05 eV per atom)

### K8BeZr6Br20
Space group Fm-3m (No. 225), 140 atoms in the conventional cell
Cell: a = 16.117 Å
K ×32 at 0.3601 0.3601 0.3601; neighbours 10 Br at 3.07–3.86 Å
Zr ×24 at 0.1468 0.5000 0.5000; neighbours 5 Br at 2.72–2.83 Å
Be ×4 at 0.5000 0.0000 0.5000
Br ×48 at 0.5000 0.1676 0.6676; neighbours 2 Zr at 2.72 Å, 4 K at 3.86 Å
Br ×24 at 0.3224 0.5000 0.5000; neighbours 1 Zr at 2.83 Å, 4 K at 3.25 Å
Br ×8 at 0.2500 0.7500 0.7500; neighbours 4 K at 3.07 Å
Volume 1046.6 Å³ per formula unit, formation energy -60.53 eV per formula unit

### Rb8BeZr6Br20
Space group Fm-3m (No. 225), 140 atoms in the conventional cell
Cell: a = 16.493 Å
Rb ×32 at 0.8603 0.3603 0.8603; neighbours 10 Br at 3.15–3.99 Å
Zr ×24 at 0.6439 0.5000 0.0000; neighbours 5 Br at 2.73–2.84 Å
Be ×4 at 0.0000 0.5000 0.5000
Br ×48 at 0.5000 0.1641 0.6641; neighbours 2 Zr at 2.73 Å, 4 Rb at 3.99 Å
Br ×24 at 0.8162 0.5000 0.0000; neighbours 1 Zr at 2.84 Å, 4 Rb at 3.34 Å
Br ×8 at 0.7500 0.7500 0.2500; neighbours 4 Rb at 3.15 Å
Volume 1121.7 Å³ per formula unit, formation energy -60.99 eV per formula unit

### BeC2
Space group P2_1 (No. 4), 6 atoms in the conventional cell
Cell: a = 3.306 Å, b = 3.303 Å, c = 5.518 Å, β = 90.04 °
Be ×2 at 0.3330 0.4327 0.7486; neighbours 4 C at 1.77–1.97 Å
C ×2 at 0.8660 0.1675 0.7490; neighbours 1 C at 1.25 Å, 2 Be at 1.77–1.97 Å
C ×2 at 0.5981 0.8999 0.7490; neighbours 1 C at 1.25 Å, 2 Be at 1.77–1.97 Å
Volume 30.1 Å³ per formula unit, formation energy 1.85 eV per formula unit

### BeH16C4S2Cl2O4
Space group P-1 (No. 2), 58 atoms in the conventional cell
Cell: a = 7.847 Å, b = 7.850 Å, c = 10.603 Å, α = 85.66 °, β = 83.63 °, γ = 70.70 °
Be ×2 at 0.3730 0.7619 0.2569; neighbours 4 O at 1.60–1.64 Å
H ×2 at 0.2087 0.9780 0.9114; neighbours 1 C at 1.09 Å
H ×2 at 0.1104 0.2177 0.9253; neighbours 1 C at 1.09 Å
H ×2 at 0.3516 0.1109 0.9282; neighbours 1 C at 1.09 Å
H ×2 at 0.2093 0.2637 0.2674; neighbours 1 C at 1.09 Å
H ×2 at 0.3402 0.2790 0.1189; neighbours 1 C at 1.09 Å
H ×2 at 0.0977 0.3806 0.1325; neighbours 1 C at 1.09 Å
H ×2 at 0.0098 0.7850 0.5609; neighbours 1 C at 1.09 Å
H ×2 at 0.1305 0.7378 0.7012; neighbours 1 C at 1.09 Å
H ×2 at 0.0915 0.9534 0.6176; neighbours 1 C at 1.09 Å
H ×2 at 0.6000 0.7467 0.5500; neighbours 1 C at 1.09 Å
H ×2 at 0.4097 0.9296 0.6143; neighbours 1 C at 1.09 Å
H ×2 at 0.4724 0.7105 0.6949; neighbours 1 C at 1.09 Å
H ×2 at 0.6361 0.5454 0.1862; neighbours 1 O at 0.99 Å
H ×2 at 0.6765 0.6624 0.2884; neighbours 1 O at 0.99 Å
H ×2 at 0.1268 0.6655 0.2649; neighbours 1 O at 0.99 Å
H ×2 at 0.2441 0.6324 0.1301; neighbours 1 O at 0.99 Å
C ×2 at 0.2183 0.0969 0.9525; neighbours 3 H at 1.09 Å, 1 S at 1.77 Å
C ×2 at 0.2120 0.2694 0.1644; neighbours 3 H at 1.09 Å, 1 S at 1.78 Å
C ×2 at 0.1146 0.8098 0.6089; neighbours 3 H at 1.09 Å, 1 S at 1.77 Å
C ×2 at 0.4668 0.7841 0.6032; neighbours 3 H at 1.09 Å, 1 S at 1.78 Å
S ×2 at 0.1871 0.0660 0.1197; neighbours 1 O at 1.55 Å, 2 C at 1.77 Å
S ×2 at 0.3216 0.7168 0.5152; neighbours 1 O at 1.55 Å, 2 C at 1.77 Å
Cl ×2 at 0.7694 0.3629 0.0596
Cl ×2 at 0.8767 0.7171 0.3594
O ×2 at 0.3674 0.9222 0.1525; neighbours 1 S at 1.55 Å, 1 Be at 1.60 Å
O ×2 at 0.3029 0.8435 0.3949; neighbours 1 S at 1.55 Å, 1 Be at 1.61 Å
O ×2 at 0.5798 0.6246 0.2582; neighbours 2 H at 0.99 Å, 1 Be at 1.63 Å
O ×2 at 0.2503 0.6422 0.2217; neighbours 2 H at 0.99 Å, 1 Be at 1.64 Å
Volume 306.1 Å³ per formula unit, formation energy -19.87 eV per formula unit

### BeH48C20N8I6O4
Space group C2/c (No. 15), 348 atoms in the conventional cell
Cell: a = 18.877 Å, b = 11.805 Å, c = 18.867 Å, β = 114.04 °
Be ×4 at 0.5000 0.4956 0.7500; neighbours 4 O at 1.61 Å
H ×8 at 0.3679 0.5989 0.6981; neighbours 1 C at 1.08 Å
H ×8 at 0.3856 0.7239 0.7561; neighbours 1 C at 1.09 Å
H ×8 at 0.3084 0.7196 0.6628; neighbours 1 C at 1.09 Å
H ×8 at 0.4668 0.8850 0.6449; neighbours 1 C at 1.09 Å
H ×8 at 0.3637 0.8868 0.6088; neighbours 1 C at 1.09 Å
H ×8 at 0.4205 0.8924 0.7099; neighbours 1 C at 1.09 Å
H ×8 at 0.8876 0.2846 0.5212; neighbours 1 C at 1.08 Å
H ×8 at 0.9733 0.3544 0.5265; neighbours 1 C at 1.09 Å
H ×8 at 0.9411 0.2278 0.4722; neighbours 1 C at 1.09 Å
H ×8 at 0.0902 0.1002 0.6379; neighbours 1 C at 1.09 Å
H ×8 at 0.0335 0.0790 0.5376; neighbours 1 C at 1.09 Å
H ×8 at 0.0905 0.2033 0.5696; neighbours 1 C at 1.09 Å
H ×8 at 0.2707 0.2071 0.6337; neighbours 1 C at 1.08 Å
H ×8 at 0.2758 0.1373 0.7191; neighbours 1 C at 1.09 Å
H ×8 at 0.2204 0.2638 0.6862; neighbours 1 C at 1.09 Å
H ×8 at 0.3842 0.3936 0.8362; neighbours 1 C at 1.09 Å
H ×8 at 0.2837 0.4133 0.7785; neighbours 1 C at 1.09 Å
H ×8 at 0.3163 0.2896 0.8364; neighbours 1 C at 1.09 Å
H ×8 at 0.3959 0.1068 0.7170; neighbours 1 C at 1.09 Å
H ×8 at 0.3593 0.1027 0.6140; neighbours 1 C at 1.09 Å
H ×8 at 0.4606 0.0989 0.6704; neighbours 1 C at 1.09 Å
H ×8 at 0.4481 0.3916 0.6162; neighbours 1 C at 1.08 Å
H ×8 at 0.5084 0.2685 0.6380; neighbours 1 C at 1.09 Å
H ×8 at 0.4166 0.2682 0.5586; neighbours 1 C at 1.09 Å
C ×8 at 0.3674 0.6907 0.6973; neighbours 3 H at 1.08 Å, 1 N at 1.45 Å
C ×8 at 0.4171 0.8566 0.6552; neighbours 3 H at 1.09 Å, 1 N at 1.45 Å
C ×8 at 0.9458 0.2726 0.5245; neighbours 3 H at 1.08 Å, 1 N at 1.46 Å
C ×8 at 0.0550 0.1423 0.5838; neighbours 3 H at 1.09 Å, 1 N at 1.45 Å
C ×8 at 0.2731 0.2194 0.6916; neighbours 3 H at 1.08 Å, 1 N at 1.46 Å
C ×8 at 0.3304 0.3509 0.8008; neighbours 3 H at 1.09 Å, 1 N at 1.45 Å
C ×8 at 0.4058 0.1343 0.6668; neighbours 3 H at 1.09 Å, 1 N at 1.45 Å
C ×8 at 0.4489 0.2998 0.6174; neighbours 3 H at 1.08 Å, 1 N at 1.45 Å
C ×8 at 0.9644 0.1661 0.6433; neighbours 1 O at 1.27 Å, 2 N at 1.34 Å
C ×8 at 0.3924 0.3255 0.7123; neighbours 1 O at 1.27 Å, 2 N at 1.35 Å
I ×8 at 0.3063 0.5198 0.4725; neighbours 1 I at 2.90 Å
I ×8 at 0.2118 0.4926 0.5599; neighbours 2 I at 2.90–2.95 Å
I ×8 at 0.6130 0.9845 0.6471; neighbours 1 I at 2.95 Å
N ×8 at 0.9178 0.2340 0.6624; neighbours 3 C at 1.34–1.45 Å
N ×8 at 0.9913 0.2026 0.5912; neighbours 3 C at 1.35–1.46 Å
N ×8 at 0.3390 0.2903 0.7377; neighbours 3 C at 1.35–1.46 Å
N ×8 at 0.4122 0.2570 0.6663; neighbours 3 C at 1.35–1.45 Å
O ×8 at 0.9855 0.0693 0.6735; neighbours 1 C at 1.27 Å, 1 Be at 1.61 Å
O ×8 at 0.4230 0.4220 0.7337; neighbours 1 C at 1.27 Å, 1 Be at 1.61 Å
Volume 959.9 Å³ per formula unit, formation energy -24.45 eV per formula unit

### NaBeHCO5
Space group P4/mcc (No. 124), 72 atoms in the conventional cell
Cell: a = 12.992 Å, c = 5.338 Å
Na ×8 at 0.9097 0.5950 0.5000; neighbours 7 O at 2.26–2.67 Å
Be ×8 at 0.6552 0.6552 0.7500; neighbours 4 O at 1.61–1.63 Å
H ×8 at 0.6168 0.5246 0.5000; neighbours 1 O at 0.97 Å
C ×8 at 0.6189 0.8241 0.5000; neighbours 3 O at 1.26–1.29 Å
O ×8 at 0.5882 0.9163 0.5000; neighbours 1 C at 1.26 Å, 4 Na at 2.26–2.67 Å
O ×16 at 0.6339 0.7775 0.7103; neighbours 1 C at 1.29 Å, 1 Be at 1.63 Å, 1 Na at 2.37 Å
O ×8 at 0.8781 0.7919 0.5000; neighbours 1 Na at 2.59 Å
O ×8 at 0.6145 0.5995 0.5000; neighbours 1 H at 0.97 Å, 2 Be at 1.61 Å
Volume 112.6 Å³ per formula unit, formation energy -13.95 eV per formula unit